# Relaxed crystal structures (calculated, from a machine-learned potential, ±0.7 kcal/mol per atom)

KBiP2S6
Space group P2_1 (No. 4), 20 atoms in the conventional cell
Cell: a = 6.594 Å, b = 7.377 Å, c = 9.796 Å, β = 91.93 °
K ×2 at 0.3017 0.4735 0.9993; neighbours 9 S at 3.18–3.54 Å
Bi ×2 at 0.7949 0.2270 0.4822; neighbours 7 S at 2.70–3.19 Å
P ×2 at 0.6884 0.6853 0.3248; neighbours 3 S at 1.99–2.06 Å, 1 P at 2.22 Å
P ×2 at 0.2016 0.9589 0.8019; neighbours 3 S at 1.96–2.06 Å, 1 P at 2.22 Å
S ×2 at 0.4255 0.7731 0.2432; neighbours 1 P at 1.99 Å, 1 Bi at 3.12 Å, 2 K at 3.34–3.37 Å
S ×2 at 0.8271 0.5435 0.0097; neighbours 1 P at 1.96 Å, 3 K at 3.18–3.50 Å
S ×2 at 0.4131 0.7650 0.7716; neighbours 1 P at 2.03 Å, 1 Bi at 2.81 Å, 2 K at 3.20–3.26 Å
S ×2 at 0.6569 0.5708 0.5149; neighbours 1 P at 2.06 Å, 2 Bi at 2.72–3.19 Å
S ×2 at 0.0547 0.3769 0.3066; neighbours 1 P at 2.06 Å, 1 Bi at 2.70 Å, 1 K at 3.54 Å
S ×2 at 0.0858 0.3749 0.6755; neighbours 1 P at 2.04 Å, 2 Bi at 2.87–3.14 Å, 1 K at 3.51 Å
Volume 238.1 Å³ per formula unit, formation energy -135 kcal/mol

Cs3Li2GaMo4O16
Space group I-42d (No. 122), 104 atoms in the conventional cell
Cell: a = 12.048 Å, c = 12.088 Å
Cs ×8 at 0.6352 0.7500 0.1250; neighbours 12 O at 3.16–3.40 Å
Cs ×4 at 0.0000 0.0000 0.0000; neighbours 12 O at 3.23–3.31 Å
Li ×8 at 0.8755 0.2500 0.1250; neighbours 4 O at 1.92 Å
Ga ×4 at 0.5000 0.5000 0.0000; neighbours 4 O at 1.82 Å
Mo ×16 at 0.0989 0.1490 0.2760; neighbours 4 O at 1.73–1.85 Å
O ×16 at 0.6593 0.7193 0.4655; neighbours 1 Mo at 1.75 Å, 1 Li at 1.92 Å, 2 Cs at 3.16–3.29 Å
O ×16 at 0.3441 0.0323 0.9645; neighbours 1 Mo at 1.75 Å, 1 Li at 1.92 Å, 2 Cs at 3.23–3.27 Å
O ×16 at 0.4178 0.9072 0.1640; neighbours 1 Ga at 1.82 Å, 1 Mo at 1.85 Å, 2 Cs at 3.27–3.29 Å
O ×16 at 0.4313 0.8170 0.9425; neighbours 1 Mo at 1.73 Å, 3 Cs at 3.20–3.40 Å
Volume 438.6 Å³ per formula unit, formation energy -1329 kcal/mol
Same arrangement of atoms: Rb3Li2GaMo4O16, Cs3Li2AlMo4O16, Cs3Li2FeMo4O16

# Relaxed crystal structure (±5 kJ/mol per atom)

Dy3Pt
Space group Pnma (No. 62), 16 atoms in the conventional cell
Cell: a = 7.077 Å, b = 9.406 Å, c = 6.352 Å
Dy ×8 at 0.1805 0.0586 0.8260; neighbours 3 Pt at 2.86–3.27 Å, 11 Dy at 3.48–4.06 Å
Dy ×4 at 0.0261 0.2500 0.3716; neighbours 3 Pt at 2.80–3.79 Å, 12 Dy at 3.48–4.06 Å
Pt ×4 at 0.3870 0.2500 0.5518; neighbours 9 Dy at 2.80–3.79 Å
Volume 105.7 Å³ per formula unit, formation energy -265 kJ/mol